Lowest-energy products of mixtures of solids, 0 K (computed, from a machine-learned potential)

CaTe + Al: no products of lower energy found
TiF4 + 4 K ⟶ Ti + 4 KF   -600 ± 17 kJ/mol

PrBr3 + BeBr2: no products of lower energy found
BaF2 + PdF4: no products of lower energy found

CaTe + Hg: no products of lower energy found
PmCl3 + 3 Li -> Pm + 3 LiCl   −62 ± 3 kcal/mol
3 PbO + 2 Ho -> 3 Pb + Ho2O3   −295 ± 4 kcal/mol
2 AsI3 + 3 Ca -> 2 As + 3 CaI2   −351 ± 5 kcal/mol